## Crystal structures (calculated, machine-learned potential, ±3 kJ/mol per atom)

### Zr9W4O3
Space group P6_3/mmc (No. 194), 32 atoms in the conventional cell
Cell: a = 8.615 Å, c = 8.506 Å
Zr ×6; neighbours 2 O at 2.24 Å, 2 W at 2.90 Å
Zr ×12; neighbours 2 O at 2.32 Å, 4 W at 3.01–3.10 Å
W ×6; neighbours 4 W at 2.67–2.81 Å, 8 Zr at 2.90–3.10 Å
W ×2; neighbours 6 W at 2.67 Å, 6 Zr at 3.10 Å
O ×6; neighbours 6 Zr at 2.24–2.32 Å
Volume 273.3 Å³ per formula unit, formation energy -1796 kJ/mol
Same arrangement of atoms: Zr9Mo4O3, Zr9Re4O3, Hf9Re4O3, Hf9Mo4O3

### ZrW2O11
Space group Cc (No. 9), 112 atoms in the conventional cell
Cell: a = 16.905 Å, b = 11.251 Å, c = 11.234 Å, β = 131.57 °
Zr ×4; neighbours 7 O at 2.04–2.44 Å
Zr ×4; neighbours 7 O at 2.05–2.42 Å
W ×4; neighbours 6 O at 1.70–2.21 Å
W ×4; neighbours 6 O at 1.70–2.51 Å
W ×4; neighbours 6 O at 1.70–2.20 Å
W ×4; neighbours 6 O at 1.69–2.61 Å
O ×4; neighbours 1 W at 1.81 Å, 1 Zr at 2.10 Å
O ×4; neighbours 1 W at 2.05 Å, 1 Zr at 2.16 Å
O ×4; neighbours 1 W at 1.80 Å, 1 Zr at 2.06 Å
O ×4; neighbours 1 W at 2.04 Å, 1 Zr at 2.21 Å
O ×4; neighbours 1 O at 1.35 Å, 1 W at 2.16 Å, 1 Zr at 2.42 Å
O ×4; neighbours 1 W at 1.83 Å, 1 Zr at 2.05 Å
O ×4; neighbours 1 O at 1.35 Å, 1 W at 2.13 Å, 1 Zr at 2.44 Å
O ×4; neighbours 1 W at 1.84 Å, 1 Zr at 2.06 Å
O ×4; neighbours 1 W at 1.82 Å, 1 Zr at 2.06 Å
O ×4; neighbours 1 W at 1.82 Å, 1 Zr at 2.06 Å
O ×4; neighbours 1 W at 1.82 Å, 1 Zr at 2.04 Å
O ×4; neighbours 1 W at 1.81 Å, 1 Zr at 2.07 Å
O ×4; neighbours 2 W at 2.00–2.04 Å, 1 Zr at 2.20 Å
O ×4; neighbours 2 W at 2.02–2.04 Å, 1 Zr at 2.19 Å
O ×4; neighbours 1 O at 1.35 Å, 1 W at 2.21 Å
O ×4; neighbours 1 W at 2.51 Å
O ×4; neighbours 1 W at 2.61 Å
O ×4; neighbours 1 O at 1.35 Å, 1 W at 2.20 Å
O ×4; neighbours 1 W at 1.70 Å
O ×4; neighbours 1 W at 1.70 Å
O ×4; neighbours 1 W at 1.70 Å
O ×4; neighbours 1 W at 1.69 Å
Volume 199.8 Å³ per formula unit, formation energy -2161 kJ/mol

### XeO3
Space group P2_12_12_1 (No. 19), 16 atoms in the conventional cell
Cell: a = 5.174 Å, b = 6.076 Å, c = 7.955 Å
Xe ×4; neighbours 3 O at 1.76–1.78 Å
O ×4; neighbours 1 Xe at 1.76 Å
O ×4; neighbours 1 Xe at 1.78 Å
O ×4; neighbours 1 Xe at 1.77 Å
Volume 62.5 Å³ per formula unit, formation energy 420 kJ/mol


## Crystal structures (±0.03 eV per atom)

### Y2O3
Space group Ia-3 (No. 206), 80 atoms in the conventional cell
Cell: a = 10.573 Å
Y ×24 at 0.5000 0.7500 0.9674; neighbours 6 O at 2.24–2.32 Å
Y ×8 at 0.2500 0.7500 0.7500; neighbours 6 O at 2.28 Å
O ×48 at 0.1518 0.8801 0.6094; neighbours 4 Y at 2.24–2.32 Å
Volume 73.9 Å³ per formula unit, formation energy -19.94 eV per formula unit

### Y2O3
Space group R-3c (No. 167), 30 atoms in the conventional cell
Cell: a = 5.762 Å, c = 15.032 Å
Y ×12 at 0.0000 0.0000 0.1419; neighbours 6 O at 2.23–2.34 Å
O ×18 at 0.0000 0.7074 0.2500; neighbours 4 Y at 2.23–2.34 Å
Volume 72.0 Å³ per formula unit, formation energy -19.70 eV per formula unit